Crystal structure (calculated, ±5 kJ/mol per atom)

### Ce3PbC
Space group Pmmm (No. 47), 5 atoms in the conventional cell
Cell: a = 3.636 Å, b = 5.054 Å, c = 6.905 Å
Ce ×2 at 0.5000 0.5000 0.7565
Ce ×1 at 0.0000 0.0000 0.5000
Pb ×1 at 0.0000 0.0000 0.0000
C ×1 at 0.0000 0.5000 0.5000
Volume 126.9 Å³ per formula unit, formation energy -246 kJ/mol